# Crystal structures (computed, from a machine-learned potential, ±0.03 eV per atom)

MgCu2Rh4O8
Space group F-43m (No. 216), 60 atoms in the conventional cell
Cell: a = 9.083 Å
Mg ×4 at 0.2500 0.7500 0.2500; neighbours 4 O at 1.84 Å
Cu ×4 at 0.0000 0.5000 0.0000; neighbours 4 O at 2.09 Å
Cu ×4 at 0.7500 0.7500 0.2500; neighbours 4 O at 2.24 Å
Rh ×16 at 0.8868 0.3868 0.3868; neighbours 6 O at 2.01–2.32 Å
O ×16 at 0.1075 0.3925 0.3925; neighbours 3 Rh at 2.01 Å, 1 Cu at 2.24 Å
O ×16 at 0.3671 0.6329 0.3671; neighbours 1 Mg at 1.84 Å, 1 Cu at 2.09 Å, 3 Rh at 2.32 Å
Volume 187.3 Å³ per formula unit, formation energy -5.73 eV per formula unit

MgCu2S2O8
Space group P2_1/c (No. 14), 26 atoms in the conventional cell
Cell: a = 6.131 Å, b = 7.720 Å, c = 9.174 Å, β = 130.93 °
Mg ×2 at 0.5000 0.0000 0.0000; neighbours 6 O at 2.05–2.07 Å
Cu ×4 at 0.2949 0.8016 0.5814; neighbours 4 O at 1.85–2.00 Å
S ×4 at 0.1366 0.1258 0.3500; neighbours 3 O at 1.51–1.54 Å
O ×4 at 0.4837 0.5278 0.2695; neighbours 1 Cu at 1.85 Å, 1 Mg at 2.06 Å
O ×4 at 0.9566 0.7205 0.0543; neighbours 1 S at 1.51 Å, 1 Cu at 1.93 Å
O ×4 at 0.1201 0.6304 0.3678; neighbours 1 S at 1.53 Å, 1 Cu at 2.00 Å, 1 Mg at 2.05 Å
O ×4 at 0.6469 0.7554 0.1199; neighbours 1 S at 1.54 Å, 1 Cu at 1.99 Å, 1 Mg at 2.07 Å
Volume 164.0 Å³ per formula unit, formation energy -14.73 eV per formula unit